Relaxed crystal structures (calculated, ±0.03 eV/atom)

### LiCoO2
Space group R-3m (No. 166), 12 atoms in the conventional cell
Cell: a = 2.801 Å, c = 13.923 Å
Li ×3 at 0.3333 0.6667 0.6667; neighbours 6 O at 2.08 Å
Co ×3 at 0.0000 0.0000 0.5000; neighbours 6 O at 1.91 Å
O ×6 at 0.3333 0.6667 0.4268; neighbours 3 Co at 1.91 Å, 3 Li at 2.08 Å
Volume 31.5 Å³ per formula unit, formation energy -1.768 eV/atom
Same arrangement of atoms: PbSnS2, InGeTe2, LiFeO2, NaTmS2

---

### Li4Co3O7
Space group P-1 (No. 2), 28 atoms in the conventional cell
Cell: a = 4.915 Å, b = 7.405 Å, c = 7.406 Å, α = 119.98 °, β = 96.21 °, γ = 102.44 °
Li ×2 at 0.5005 0.5677 0.3660; neighbours 6 O at 2.03–2.13 Å
Li ×2 at 0.5090 0.1509 0.2193; neighbours 6 O at 1.97–2.15 Å
Li ×2 at 0.4985 0.7155 0.0734; neighbours 6 O at 1.98–2.09 Å
Li ×1 at 0.5000 0.0000 0.5000; neighbours 6 O at 1.98–2.09 Å
Li ×1 at 0.0000 0.5000 0.5000; neighbours 6 O at 2.01 Å
Co ×2 at 0.9996 0.6410 0.2172; neighbours 6 O at 1.85–1.93 Å
Co ×2 at 0.0012 0.2164 0.0745; neighbours 6 O at 1.87–1.93 Å
Co ×2 at 0.9993 0.9254 0.6415; neighbours 6 O at 1.87–1.93 Å
O ×2 at 0.2242 0.7558 0.4905; neighbours 2 Co at 1.85–1.87 Å, 4 Li at 1.98–2.11 Å
O ×2 at 0.2295 0.3018 0.3418; neighbours 2 Co at 1.88 Å, 4 Li at 1.97–2.04 Å
O ×2 at 0.2134 0.8832 0.2076; neighbours 3 Co at 1.91 Å, 3 Li at 2.08–2.15 Å
O ×2 at 0.2189 0.4571 0.0659; neighbours 3 Co at 1.91–1.93 Å, 3 Li at 2.07–2.13 Å
O ×2 at 0.2188 0.0263 0.9207; neighbours 3 Co at 1.90–1.93 Å, 3 Li at 2.07–2.12 Å
O ×2 at 0.2247 0.6039 0.7971; neighbours 2 Co at 1.85–1.87 Å, 4 Li at 1.98–2.11 Å
O ×2 at 0.2197 0.1733 0.6380; neighbours 3 Co at 1.90–1.93 Å, 3 Li at 2.07–2.12 Å
Volume 110.2 Å³ per formula unit, formation energy -1.743 eV/atom

---

### LiCo2O4
Space group R3m (No. 160), 42 atoms in the conventional cell
Cell: a = 5.629 Å, c = 13.900 Å
Li ×3 at 0.6667 0.3333 0.2109; neighbours 4 O at 1.89–1.96 Å
Li ×3 at 0.3333 0.6667 0.1679; neighbours 6 O at 2.00 Å
Co ×9 at 0.1700 0.3400 0.3315; neighbours 6 O at 1.82–1.94 Å
Co ×3 at 0.0000 0.0000 0.1194; neighbours 4 O at 1.84–1.94 Å
O ×3 at 0.6667 0.3333 0.0701; neighbours 3 Co at 1.88 Å, 1 Li at 1.96 Å
O ×9 at 0.0251 0.5125 0.2632; neighbours 2 Co at 1.82 Å, 2 Li at 1.89–2.00 Å
O ×9 at 0.1779 0.3558 0.0742; neighbours 3 Co at 1.84–1.91 Å, 1 Li at 2.00 Å
O ×3 at 0.0000 0.0000 0.2586; neighbours 4 Co at 1.94 Å
Volume 63.6 Å³ per formula unit, formation energy -1.393 eV/atom
Same arrangement of atoms: MgV2O4, ZnV2O4, MgGa2O4, MgFe2O4

---

### Li5Co7O16
Space group P2_1 (No. 4), 56 atoms in the conventional cell
Cell: a = 7.972 Å, b = 8.019 Å, c = 8.021 Å, β = 90.37 °
Li ×2 at 0.7495 0.5017 0.0007; neighbours 4 O at 1.92 Å
Li ×2 at 0.8732 0.6230 0.6315; neighbours 6 O at 2.01–2.12 Å
Li ×2 at 0.0004 0.2513 0.7537; neighbours 4 O at 1.88–1.94 Å
Li ×2 at 0.3774 0.3729 0.8801; neighbours 6 O at 2.03–2.11 Å
Li ×2 at 0.5032 0.7486 0.7568; neighbours 4 O at 1.90–1.94 Å
Co ×2 at 0.8768 0.8787 0.8775; neighbours 6 O at 1.80–1.94 Å
Co ×2 at 0.8730 0.1268 0.1200; neighbours 6 O at 1.82–1.90 Å
Co ×2 at 0.8704 0.3783 0.3756; neighbours 6 O at 1.81–1.94 Å
Co ×2 at 0.2468 0.4976 0.5042; neighbours 4 O at 1.84–1.90 Å
Co ×2 at 0.3734 0.1196 0.6220; neighbours 6 O at 1.80–1.93 Å
Co ×2 at 0.3724 0.8746 0.3791; neighbours 6 O at 1.81–1.93 Å
Co ×2 at 0.3731 0.6291 0.1297; neighbours 6 O at 1.80–1.93 Å
O ×2 at 0.8551 0.3678 0.5998; neighbours 2 Co at 1.81–1.82 Å, 2 Li at 1.93–2.07 Å
O ×2 at 0.8516 0.6033 0.3682; neighbours 2 Co at 1.80 Å, 2 Li at 1.94–2.12 Å
O ×2 at 0.8635 0.1150 0.8860; neighbours 1 Li at 1.88 Å, 3 Co at 1.88–1.90 Å
O ×2 at 0.8852 0.9011 0.1027; neighbours 2 Co at 1.82 Å, 2 Li at 1.89–2.11 Å
O ×2 at 0.8710 0.1374 0.3570; neighbours 3 Co at 1.84–1.94 Å, 1 Li at 2.04 Å
O ×2 at 0.8869 0.3626 0.1411; neighbours 3 Co at 1.89 Å, 1 Li at 1.92 Å
O ×2 at 0.8924 0.8792 0.6362; neighbours 3 Co at 1.84–1.94 Å, 1 Li at 2.06 Å
O ×2 at 0.8949 0.6506 0.8804; neighbours 2 Co at 1.83–1.86 Å, 2 Li at 1.93–2.01 Å
O ×2 at 0.3539 0.6326 0.9005; neighbours 2 Co at 1.82–1.84 Å, 2 Li at 1.90–2.10 Å
O ×2 at 0.3481 0.3957 0.1301; neighbours 2 Co at 1.80–1.88 Å, 2 Li at 1.90–2.03 Å
O ×2 at 0.3647 0.8866 0.6145; neighbours 3 Co at 1.87–1.89 Å, 1 Li at 1.93 Å
O ×2 at 0.3798 0.1000 0.3943; neighbours 2 Co at 1.81–1.83 Å, 2 Li at 1.94–2.03 Å
O ×2 at 0.3667 0.8555 0.1511; neighbours 2 Co at 1.82 Å, 2 Li at 1.92–2.06 Å
O ×2 at 0.3851 0.6348 0.3702; neighbours 4 Co at 1.90–1.93 Å
O ×2 at 0.4019 0.1188 0.8531; neighbours 2 Co at 1.80–1.87 Å, 2 Li at 1.93–2.06 Å
O ×2 at 0.3872 0.3559 0.6204; neighbours 3 Co at 1.84–1.92 Å, 1 Li at 2.09 Å
Volume 256.4 Å³ per formula unit, formation energy -1.396 eV/atom

---

### Li4Co3O7
Space group P-1 (No. 2), 28 atoms in the conventional cell
Cell: a = 4.847 Å, b = 5.657 Å, c = 8.441 Å, α = 90.78 °, β = 95.58 °, γ = 106.64 °
Li ×1 at 0.5000 0.5000 0.0000; neighbours 6 O at 2.06–2.12 Å
Li ×2 at 0.0854 0.6525 0.1411; neighbours 6 O at 1.97–2.14 Å
Li ×2 at 0.3598 0.2084 0.7187; neighbours 6 O at 2.06–2.12 Å
Li ×2 at 0.2161 0.9295 0.4265; neighbours 6 O at 1.97–2.10 Å
Li ×1 at 0.5000 0.0000 0.0000; neighbours 6 O at 2.01–2.03 Å
Co ×2 at 0.9343 0.8585 0.8598; neighbours 6 O at 1.85–1.93 Å
Co ×2 at 0.6425 0.2854 0.2834; neighbours 6 O at 1.86–1.93 Å
Co ×2 at 0.2141 0.4289 0.4281; neighbours 6 O at 1.90–1.92 Å
O ×2 at 0.8149 0.8400 0.0667; neighbours 2 Co at 1.85–1.89 Å, 4 Li at 1.97–2.11 Å
O ×2 at 0.3545 0.9904 0.2151; neighbours 2 Co at 1.88–1.90 Å, 4 Li at 1.97–2.06 Å
O ×2 at 0.2003 0.6866 0.9109; neighbours 2 Co at 1.85–1.86 Å, 4 Li at 2.02–2.12 Å
O ×2 at 0.6487 0.5581 0.7789; neighbours 3 Co at 1.91–1.93 Å, 3 Li at 2.06–2.09 Å
O ×2 at 0.9321 0.1288 0.3479; neighbours 3 Co at 1.90–1.92 Å, 3 Li at 2.06–2.10 Å
O ×2 at 0.5058 0.2736 0.4910; neighbours 3 Co at 1.90–1.93 Å, 3 Li at 2.08–2.11 Å
O ×2 at 0.0780 0.4148 0.6318; neighbours 3 Co at 1.90–1.92 Å, 3 Li at 2.08–2.14 Å
Volume 110.2 Å³ per formula unit, formation energy -1.744 eV/atom

---

### Li3Co2O5
Space group P-1 (No. 2), 20 atoms in the conventional cell
Cell: a = 2.801 Å, b = 6.262 Å, c = 9.417 Å, α = 100.43 °, β = 90.19 °, γ = 102.84 °
Li ×2 at 0.3049 0.1155 0.4014; neighbours 6 O at 2.04–2.14 Å
Li ×1 at 0.5000 0.5000 0.0000; neighbours 6 O at 2.04–2.11 Å
Li ×2 at 0.8936 0.3030 0.2030; neighbours 6 O at 1.96–2.15 Å
Li ×1 at 0.0000 0.5000 0.5000; neighbours 6 O at 2.01–2.04 Å
Co ×2 at 0.3949 0.3046 0.6964; neighbours 6 O at 1.78–1.95 Å
Co ×2 at 0.7976 0.0980 0.8990; neighbours 6 O at 1.90 Å
O ×2 at 0.8554 0.2063 0.5683; neighbours 2 Co at 1.85–1.90 Å, 4 Li at 2.01–2.11 Å
O ×2 at 0.0690 0.6228 0.1618; neighbours 3 Co at 1.90–1.93 Å, 3 Li at 2.06–2.11 Å
O ×2 at 0.4563 0.4211 0.3426; neighbours 1 Co at 1.78 Å, 5 Li at 1.96–2.04 Å
O ×2 at 0.6605 0.8199 0.9638; neighbours 3 Co at 1.91 Å, 3 Li at 2.04–2.15 Å
O ×2 at 0.2570 0.0198 0.7616; neighbours 3 Co at 1.91–1.95 Å, 3 Li at 2.06–2.14 Å
Volume 79.1 Å³ per formula unit, formation energy -1.715 eV/atom

---

### Li9Co7O16
Space group P-1 (No. 2), 32 atoms in the conventional cell
Cell: a = 4.916 Å, b = 7.406 Å, c = 7.408 Å, α = 81.83 °, β = 83.82 °, γ = 71.16 °
Li ×2 at 0.4967 0.5643 0.8095; neighbours 6 O at 1.96–2.11 Å
Li ×2 at 0.5001 0.8122 0.0605; neighbours 6 O at 1.99–2.09 Å
Li ×2 at 0.4860 0.6942 0.4409; neighbours 6 O at 1.98–2.15 Å
Li ×2 at 0.5052 0.0635 0.3202; neighbours 6 O at 2.06–2.17 Å
Li ×1 at 0.0000 0.0000 0.5000; neighbours 6 O at 2.01–2.03 Å
Co ×2 at 0.9980 0.6271 0.6244; neighbours 6 O at 1.88–1.93 Å
Co ×2 at 0.9988 0.8761 0.8730; neighbours 6 O at 1.87–1.93 Å
Co ×1 at 0.0000 0.5000 0.0000; neighbours 6 O at 1.90 Å
Co ×2 at 0.9984 0.7539 0.2537; neighbours 6 O at 1.84–1.92 Å
O ×2 at 0.7813 0.4592 0.5922; neighbours 3 Co at 1.90–1.93 Å, 3 Li at 2.05–2.13 Å
O ×2 at 0.7792 0.7128 0.8430; neighbours 3 Co at 1.91 Å, 3 Li at 2.06–2.11 Å
O ×2 at 0.7846 0.3369 0.9653; neighbours 3 Co at 1.90–1.93 Å, 3 Li at 2.08–2.11 Å
O ×2 at 0.7848 0.5876 0.2172; neighbours 3 Co at 1.90–1.92 Å, 3 Li at 2.09–2.15 Å
O ×2 at 0.7739 0.2237 0.3330; neighbours 2 Co at 1.88 Å, 4 Li at 1.96–2.06 Å
O ×2 at 0.7762 0.0932 0.7319; neighbours 2 Co at 1.84–1.87 Å, 4 Li at 1.99–2.17 Å
O ×2 at 0.7794 0.9632 0.0945; neighbours 3 Co at 1.90–1.93 Å, 3 Li at 2.07–2.09 Å
O ×2 at 0.7718 0.8255 0.4634; neighbours 2 Co at 1.85–1.88 Å, 4 Li at 1.98–2.07 Å
Volume 252.1 Å³ per formula unit, formation energy -1.746 eV/atom

---

### Li20Co21O42
Space group P-1 (No. 2), 83 atoms in the conventional cell
Cell: a = 8.440 Å, b = 9.448 Å, c = 10.089 Å, α = 97.08 °, β = 108.77 °, γ = 114.35 °
Li ×2 at 0.1431 0.5717 0.1430; neighbours 6 O at 2.07 Å
Li ×2 at 0.3648 0.1822 0.0457; neighbours 6 O at 2.02–2.17 Å
Li ×2 at 0.2735 0.1366 0.2735; neighbours 6 O at 2.02–2.17 Å
Li ×2 at 0.5257 0.7638 0.1902; neighbours 6 O at 2.06–2.09 Å
Li ×2 at 0.4315 0.7159 0.4308; neighbours 6 O at 2.07–2.09 Å
Li ×2 at 0.7591 0.3796 0.0947; neighbours 6 O at 2.07–2.09 Å
Li ×2 at 0.6635 0.3321 0.3321; neighbours 6 O at 2.06–2.10 Å
Li ×2 at 0.9088 0.9547 0.2285; neighbours 6 O at 2.02–2.17 Å
Li ×2 at 0.8106 0.9057 0.4765; neighbours 6 O at 2.06–2.09 Å
Li ×2 at 0.0478 0.5238 0.3809; neighbours 6 O at 2.07 Å
Co ×2 at 0.2607 0.8806 0.0950; neighbours 6 O at 1.90–1.92 Å
Co ×2 at 0.4051 0.4547 0.2385; neighbours 6 O at 1.88–1.92 Å
Co ×2 at 0.6418 0.0727 0.1427; neighbours 6 O at 1.88–1.92 Å
Co ×2 at 0.5468 0.0241 0.3806; neighbours 6 O at 1.91 Å
Co ×2 at 0.8814 0.6905 0.0475; neighbours 6 O at 1.90–1.92 Å
Co ×2 at 0.7862 0.6436 0.2861; neighbours 6 O at 1.91 Å
Co ×2 at 0.6909 0.5957 0.5242; neighbours 6 O at 1.91 Å
Co ×2 at 0.0235 0.2620 0.1896; neighbours 6 O at 1.90–1.92 Å
Co ×2 at 0.9278 0.2144 0.4278; neighbours 6 O at 1.91 Å
Co ×2 at 0.8329 0.1681 0.6661; neighbours 6 O at 1.88–1.92 Å
Co ×1 at 0.5000 0.5000 0.0000; neighbours 6 O at 1.91 Å
O ×2 at 0.2033 0.2468 0.1223; neighbours 3 Co at 1.88–1.90 Å, 2 Li at 2.02 Å
O ×2 at 0.4390 0.8597 0.0255; neighbours 3 Co at 1.91 Å, 3 Li at 2.06–2.16 Å
O ×2 at 0.3434 0.8114 0.2633; neighbours 3 Co at 1.91 Å, 3 Li at 2.07 Å
O ×2 at 0.3245 0.5230 0.0703; neighbours 3 Co at 1.91 Å, 3 Li at 2.07 Å
O ×2 at 0.5807 0.4320 0.1682; neighbours 3 Co at 1.91 Å, 3 Li at 2.07–2.17 Å
O ×2 at 0.4856 0.3842 0.4054; neighbours 3 Co at 1.91 Å, 3 Li at 2.07–2.17 Å
O ×2 at 0.4634 0.0929 0.2133; neighbours 3 Co at 1.91–1.92 Å, 3 Li at 2.05–2.07 Å
O ×2 at 0.8158 0.0527 0.0739; neighbours 3 Co at 1.88–1.90 Å, 2 Li at 2.02 Å
O ×2 at 0.7231 0.0032 0.3100; neighbours 3 Co at 1.91 Å, 3 Li at 2.07–2.16 Å
O ×2 at 0.6292 0.9557 0.5484; neighbours 3 Co at 1.91 Å, 3 Li at 2.07–2.17 Å
O ×2 at 0.7053 0.7122 0.1179; neighbours 3 Co at 1.91 Å, 3 Li at 2.07 Å
O ×2 at 0.6124 0.6675 0.3579; neighbours 3 Co at 1.91 Å, 3 Li at 2.06–2.09 Å
O ×2 at 0.9614 0.6202 0.2156; neighbours 3 Co at 1.91 Å, 3 Li at 2.07–2.08 Å
O ×2 at 0.8667 0.5740 0.4535; neighbours 3 Co at 1.91 Å, 3 Li at 2.08–2.10 Å
O ×2 at 0.7712 0.5248 0.6908; neighbours 3 Co at 1.91 Å, 3 Li at 2.07–2.09 Å
O ×2 at 0.9429 0.3319 0.0227; neighbours 3 Co at 1.91 Å, 3 Li at 2.07–2.09 Å
O ×2 at 0.8473 0.2846 0.2608; neighbours 3 Co at 1.91 Å, 3 Li at 2.07 Å
O ×2 at 0.7511 0.2369 0.4969; neighbours 3 Co at 1.91 Å, 3 Li at 2.06–2.08 Å
O ×2 at 0.1039 0.1926 0.3571; neighbours 3 Co at 1.91 Å, 3 Li at 2.07 Å
O ×2 at 0.0083 0.1452 0.5955; neighbours 3 Co at 1.91 Å, 3 Li at 2.07–2.17 Å
O ×2 at 0.9131 0.1013 0.8314; neighbours 3 Co at 1.88–1.90 Å, 2 Li at 2.02 Å
Volume 662.7 Å³ per formula unit, formation energy -1.742 eV/atom